Relaxed crystal structures (calculated, machine-learned potential, ±0.05 eV per atom)

### MgCe2
Space group Amm2 (No. 38), 12 atoms in the conventional cell
Cell: a = 5.809 Å, b = 3.374 Å, c = 17.296 Å
Ce ×2 at 0.5000 0.0000 0.0036; neighbours 10 Ce at 3.25–3.50 Å, 2 Mg at 3.67 Å
Ce ×2 at 0.5000 0.5000 0.1810; neighbours 12 Ce at 3.27–5.06 Å, 4 Mg at 3.43 Å
Ce ×2 at 0.5000 0.0000 0.3427; neighbours 8 Ce at 3.25–4.51 Å, 6 Mg at 3.40–3.57 Å
Ce ×2 at 0.0000 0.5000 0.0425; neighbours 4 Mg at 3.37–3.54 Å, 14 Ce at 3.37–5.06 Å
Mg ×2 at 0.0000 0.5000 0.3741; neighbours 4 Mg at 3.12–3.37 Å, 8 Ce at 3.37–3.67 Å
Mg ×2 at 0.0000 0.0000 0.2225; neighbours 4 Mg at 3.12–3.37 Å, 8 Ce at 3.43–3.57 Å
Volume 84.7 Å³ per formula unit, formation energy -0.07 eV per formula unit

### TbPt2Sn
Space group P6_3/mmc (No. 194), 8 atoms in the conventional cell
Cell: a = 4.499 Å, c = 8.996 Å
Tb ×2 at 0.6667 0.3333 0.7500; neighbours 8 Pt at 2.98–3.04 Å, 6 Sn at 3.44 Å, 6 Tb at 4.50 Å
Sn ×2 at 0.0000 0.0000 0.0000; neighbours 6 Pt at 2.72 Å, 6 Tb at 3.44 Å
Pt ×4 at 0.6667 0.3333 0.4120; neighbours 3 Sn at 2.72 Å, 4 Pt at 2.91–3.04 Å, 4 Tb at 2.98–3.04 Å
Volume 78.9 Å³ per formula unit, formation energy -4.20 eV per formula unit
Same arrangement of atoms: GdPt2In, HfPt2Al, TbPt2In, CePd2In

### Mg6VNi
Space group Amm2 (No. 38), 16 atoms in the conventional cell
Cell: a = 4.760 Å, b = 5.953 Å, c = 10.707 Å
Mg ×4 at 0.0000 0.2603 0.0859; neighbours 1 Ni at 2.77 Å, 8 Mg at 2.85–3.10 Å, 2 V at 2.97 Å
Mg ×2 at 0.0000 0.0000 0.3294; neighbours 10 Mg at 2.94–3.09 Å, 2 Ni at 2.99 Å
Mg ×4 at 0.5000 0.7407 0.4187; neighbours 8 Mg at 2.87–3.10 Å, 2 V at 2.88–3.24 Å, 2 Ni at 3.02 Å
Mg ×2 at 0.5000 0.0000 0.1680; neighbours 10 Mg at 2.94–3.10 Å, 2 V at 2.98 Å
V ×2 at 0.5000 0.5000 0.1851; neighbours 2 Ni at 2.72 Å, 10 Mg at 2.88–3.24 Å
Ni ×2 at 0.0000 0.5000 0.3081; neighbours 2 V at 2.72 Å, 8 Mg at 2.77–3.02 Å
Volume 151.7 Å³ per formula unit, formation energy 1.49 eV per formula unit

### Er4I5
Space group C2/m (No. 12), 18 atoms in the conventional cell
Cell: a = 18.104 Å, b = 3.916 Å, c = 8.508 Å, β = 103.46 °
Er ×4 at 0.4987 0.5000 0.2018; neighbours 4 I at 3.04–3.20 Å
Er ×4 at 0.3685 0.0000 0.9330; neighbours 5 I at 3.05–3.38 Å
I ×4 at 0.3312 0.5000 0.6505; neighbours 3 Er at 3.04 Å
I ×4 at 0.3236 0.5000 0.1761; neighbours 4 Er at 3.09–3.38 Å
I ×2 at 0.0000 0.5000 0.5000; neighbours 4 Er at 3.20 Å
Volume 293.3 Å³ per formula unit, formation energy -10.16 eV per formula unit

### NdNi2Ge2
Space group I4/mmm (No. 139), 10 atoms in the conventional cell
Cell: a = 4.088 Å, c = 9.854 Å
Nd ×2 at 0.5000 0.5000 0.5000; neighbours 10 Ge at 3.16–3.65 Å, 8 Ni at 3.20 Å, 4 Nd at 4.09 Å
Ni ×4 at 0.0000 0.5000 0.7500; neighbours 4 Ge at 2.36 Å, 4 Ni at 2.89 Å, 4 Nd at 3.20 Å
Ge ×4 at 0.0000 0.0000 0.6301; neighbours 4 Ni at 2.36 Å, 1 Ge at 2.56 Å, 5 Nd at 3.16–3.65 Å
Volume 82.3 Å³ per formula unit, formation energy -3.91 eV per formula unit
Same arrangement of atoms: LaPd2Ge2, UCu2Ge2, ErRu2P2, SmFe2Si2

### Mg7VH16
Space group Fm-3m (No. 225), 96 atoms in the conventional cell
Cell: a = 9.223 Å
Mg ×24 at 0.2500 0.2500 0.0000; neighbours 8 H at 1.98–2.04 Å
Mg ×4 at 0.5000 0.0000 0.0000; neighbours 8 H at 2.05 Å
V ×4 at 0.5000 0.0000 0.5000; neighbours 8 H at 1.87 Å
H ×32 at 0.1168 0.1168 0.8832; neighbours 1 V at 1.87 Å, 3 Mg at 2.04 Å
H ×32 at 0.8719 0.8719 0.6281; neighbours 4 Mg at 1.98–2.05 Å
Volume 196.1 Å³ per formula unit, formation energy -3.78 eV per formula unit
Same arrangement of atoms: Mg7NbH16

### Na3SnNbSi3O12
Space group Cc (No. 9), 80 atoms in the conventional cell
Cell: a = 15.378 Å, b = 8.930 Å, c = 8.959 Å, β = 124.31 °
Na ×4 at 0.2651 0.7252 0.9855; neighbours 6 O at 2.31–2.91 Å
Na ×4 at 0.0057 0.6105 0.7646; neighbours 8 O at 2.41–2.82 Å
Na ×4 at 0.6717 0.4354 0.2105; neighbours 6 O at 2.31–2.82 Å
Nb ×4 at 0.8953 0.7542 0.9409; neighbours 6 O at 1.89–2.05 Å
Si ×4 at 0.9999 0.9572 0.7579; neighbours 4 O at 1.60–1.64 Å
Si ×4 at 0.8564 0.3909 0.7643; neighbours 4 O at 1.60–1.65 Å
Si ×4 at 0.1405 0.3944 0.7457; neighbours 4 O at 1.60–1.64 Å
Sn ×4 at 0.0992 0.7463 0.5634; neighbours 6 O at 1.97–2.07 Å
O ×4 at 0.1515 0.5722 0.7384; neighbours 1 Si at 1.60 Å, 1 Sn at 2.02 Å, 2 Na at 2.34–2.41 Å
O ×4 at 0.8514 0.5742 0.7717; neighbours 1 Si at 1.64 Å, 1 Nb at 2.05 Å, 3 Na at 2.43–2.78 Å
O ×4 at 0.9379 0.0688 0.5814; neighbours 1 Si at 1.64 Å, 1 Nb at 1.89 Å
O ×4 at 0.5667 0.5568 0.9364; neighbours 1 Si at 1.60 Å, 1 Sn at 2.00 Å, 1 Na at 2.31 Å
O ×4 at 0.7488 0.3257 0.7255; neighbours 1 Si at 1.60 Å, 1 Sn at 2.03 Å, 2 Na at 2.37–2.41 Å
O ×4 at 0.2446 0.3052 0.7875; neighbours 1 Si at 1.63 Å, 1 Nb at 1.97 Å, 2 Na at 2.34–2.91 Å
O ×4 at 0.8751 0.3572 0.6036; neighbours 1 Si at 1.65 Å, 1 Nb at 1.93 Å, 1 Na at 2.82 Å
O ×4 at 0.1179 0.3719 0.8980; neighbours 1 Si at 1.60 Å, 1 Sn at 1.97 Å, 1 Na at 2.57 Å
O ×4 at 0.9514 0.3266 0.9560; neighbours 1 Si at 1.61 Å, 1 Sn at 2.01 Å, 1 Na at 2.46 Å
O ×4 at 0.0425 0.3196 0.5573; neighbours 1 Si at 1.64 Å, 1 Nb at 2.00 Å, 2 Na at 2.43–2.82 Å
O ×4 at 0.0847 0.8533 0.7539; neighbours 1 Si at 1.62 Å, 1 Sn at 2.07 Å, 3 Na at 2.47–2.61 Å
O ×4 at 0.9136 0.8517 0.7574; neighbours 1 Si at 1.62 Å, 1 Nb at 2.02 Å, 2 Na at 2.31–2.56 Å
Volume 254.0 Å³ per formula unit, formation energy -54.48 eV per formula unit

### Na4UMo4O16
Space group I4_1/a (No. 88), 100 atoms in the conventional cell, origin choice 2
Cell: a = 11.277 Å, c = 11.732 Å
Na ×16 at 0.7201 0.3668 0.5945; neighbours 6 O at 2.34–2.45 Å
U ×4 at 0.0000 0.7500 0.8750; neighbours 8 O at 2.34–2.36 Å
Mo ×16 at 0.0910 0.5692 0.1305; neighbours 4 O at 1.73–1.82 Å
O ×16 at 0.6765 0.9575 0.9774; neighbours 1 Mo at 1.74 Å, 2 Na at 2.34–2.45 Å
O ×16 at 0.8855 0.8098 0.0331; neighbours 1 Mo at 1.80 Å, 1 U at 2.36 Å, 1 Na at 2.43 Å
O ×16 at 0.0869 0.4258 0.0589; neighbours 1 Mo at 1.82 Å, 1 U at 2.34 Å, 1 Na at 2.44 Å
O ×16 at 0.6554 0.2091 0.0484; neighbours 1 Mo at 1.73 Å, 2 Na at 2.35–2.42 Å
Volume 373.0 Å³ per formula unit, formation energy -58.38 eV per formula unit
Same arrangement of atoms: Na4ThMo4O16, Na4ThW4O16, Na4ZrMo4O16